## Crystal structures (computed, from a machine-learned potential, ±0.03 eV per atom)

Ba6Cu9Y3O20
Space group P-1 (No. 2), 38 atoms in the conventional cell
Cell: a = 5.444 Å, b = 8.546 Å, c = 12.281 Å, α = 74.01 °, β = 77.50 °, γ = 72.80 °
Ba ×2 at 0.7612 0.2632 0.1925; neighbours 9 O at 2.69–2.96 Å
Ba ×2 at 0.4382 0.9383 0.1848; neighbours 10 O at 2.74–3.00 Å
Ba ×2 at 0.1109 0.6086 0.1918; neighbours 9 O at 2.69–2.97 Å
Y ×1 at 0.0000 0.5000 0.5000; neighbours 8 O at 2.36–2.41 Å
Y ×2 at 0.3341 0.8338 0.4984; neighbours 8 O at 2.36–2.42 Å
Cu ×2 at 0.2109 0.2142 0.3593; neighbours 5 O at 1.92–2.41 Å
Cu ×2 at 0.5497 0.5462 0.3589; neighbours 5 O at 1.92–2.41 Å
Cu ×2 at 0.8809 0.8809 0.3576; neighbours 5 O at 1.91–2.31 Å
Cu ×2 at 0.3566 0.3207 0.0002; neighbours 3 O at 1.81–1.87 Å
Cu ×1 at 0.0000 0.0000 0.0000; neighbours 4 O at 1.87–1.88 Å
O ×2 at 0.3735 0.3739 0.3787; neighbours 2 Cu at 1.92 Å, 2 Y at 2.41 Å, 2 Ba at 2.92 Å
O ×2 at 0.7082 0.7067 0.3796; neighbours 2 Cu at 1.92 Å, 2 Y at 2.40 Å, 2 Ba at 2.94–3.00 Å
O ×2 at 0.0392 0.0400 0.3795; neighbours 2 Cu at 1.91 Å, 2 Y at 2.40–2.41 Å, 2 Ba at 2.93–3.00 Å
O ×2 at 0.8727 0.3727 0.3809; neighbours 2 Cu at 1.95 Å, 2 Y at 2.36 Å, 2 Ba at 2.96 Å
O ×2 at 0.2103 0.7074 0.3756; neighbours 2 Cu at 1.96 Å, 2 Y at 2.38–2.40 Å, 2 Ba at 2.82–2.93 Å
O ×2 at 0.5391 0.0418 0.3774; neighbours 2 Cu at 1.96 Å, 2 Y at 2.37–2.39 Å, 2 Ba at 2.83–2.95 Å
O ×2 at 0.2522 0.2934 0.1532; neighbours 2 Cu at 1.81–2.41 Å, 4 Ba at 2.69–2.84 Å
O ×2 at 0.6465 0.6041 0.1528; neighbours 2 Cu at 1.81–2.41 Å, 4 Ba at 2.69–2.85 Å
O ×2 at 0.9462 0.9467 0.1600; neighbours 2 Cu at 1.87–2.31 Å, 4 Ba at 2.70–2.74 Å
O ×2 at 0.6825 0.1659 0.9998; neighbours 2 Cu at 1.87 Å, 4 Ba at 2.86–2.92 Å
Volume 519.0 Å³ per formula unit, formation energy -81.39 eV per formula unit

Ba10Cu15Y5O34
Space group P-1 (No. 2), 64 atoms in the conventional cell
Cell: a = 8.535 Å, b = 8.646 Å, c = 12.280 Å, α = 73.51 °, β = 81.73 °, γ = 89.01 °
Ba ×2 at 0.9633 0.9263 0.1841; neighbours 10 O at 2.76–2.99 Å
Ba ×2 at 0.7540 0.5264 0.1910; neighbours 9 O at 2.69–2.97 Å
Ba ×2 at 0.5643 0.1256 0.1843; neighbours 10 O at 2.70–2.99 Å
Ba ×2 at 0.3623 0.7271 0.1838; neighbours 10 O at 2.70–2.99 Å
Ba ×2 at 0.1694 0.3206 0.1912; neighbours 9 O at 2.69–2.96 Å
Y ×2 at 0.0993 0.1990 0.5021; neighbours 8 O at 2.36–2.41 Å
Y ×2 at 0.2999 0.6006 0.4984; neighbours 8 O at 2.36–2.41 Å
Y ×1 at 0.5000 0.0000 0.5000; neighbours 8 O at 2.37–2.40 Å
Cu ×2 at 0.8291 0.1579 0.3572; neighbours 5 O at 1.92–2.38 Å
Cu ×2 at 0.0280 0.5563 0.3569; neighbours 5 O at 1.92–2.38 Å
Cu ×2 at 0.2292 0.9571 0.3561; neighbours 5 O at 1.92–2.29 Å
Cu ×2 at 0.4283 0.3564 0.3588; neighbours 5 O at 1.91–2.33 Å
Cu ×2 at 0.6285 0.7581 0.3562; neighbours 5 O at 1.91–2.29 Å
Cu ×2 at 0.8924 0.2820 0.0001; neighbours 3 O at 1.81–1.89 Å
Cu ×2 at 0.3022 0.1061 0.0000; neighbours 4 O at 1.86–1.94 Å
Cu ×1 at 0.5000 0.5000 0.0000; neighbours 4 O at 1.85–1.89 Å
O ×2 at 0.0246 0.0482 0.3788; neighbours 2 Cu at 1.92 Å, 2 Y at 2.38–2.41 Å, 2 Ba at 2.93–2.99 Å
O ×2 at 0.2241 0.4481 0.3791; neighbours 2 Cu at 1.92 Å, 2 Y at 2.39–2.41 Å, 2 Ba at 2.92–2.99 Å
O ×2 at 0.4241 0.8482 0.3794; neighbours 2 Cu at 1.91 Å, 2 Y at 2.39 Å, 2 Ba at 2.99 Å
O ×2 at 0.6243 0.2486 0.3790; neighbours 2 Cu at 1.91 Å, 2 Y at 2.40 Å, 2 Ba at 2.92–2.99 Å
O ×2 at 0.8239 0.6488 0.3788; neighbours 2 Cu at 1.92 Å, 2 Y at 2.39–2.41 Å, 2 Ba at 2.93–2.98 Å
O ×2 at 0.9239 0.3474 0.3812; neighbours 2 Cu at 1.95 Å, 2 Y at 2.36 Å, 2 Ba at 2.96 Å
O ×2 at 0.1247 0.7492 0.3746; neighbours 2 Cu at 1.95 Å, 2 Y at 2.38 Å, 2 Ba at 2.92 Å
O ×2 at 0.3239 0.1486 0.3794; neighbours 2 Cu at 1.95 Å, 2 Y at 2.37 Å, 2 Ba at 2.86–2.97 Å
O ×2 at 0.5247 0.5483 0.3781; neighbours 2 Cu at 1.95 Å, 2 Y at 2.37–2.38 Å, 2 Ba at 2.84–2.97 Å
O ×2 at 0.7250 0.9507 0.3758; neighbours 2 Cu at 1.95 Å, 2 Y at 2.38 Å, 2 Ba at 2.92 Å
O ×2 at 0.8778 0.2515 0.1531; neighbours 2 Cu at 1.81–2.38 Å, 4 Ba at 2.70–2.84 Å
O ×2 at 0.0610 0.6257 0.1529; neighbours 2 Cu at 1.81–2.38 Å, 4 Ba at 2.71–2.84 Å
O ×2 at 0.2716 0.0385 0.1598; neighbours 2 Cu at 1.86–2.29 Å, 4 Ba at 2.69–2.77 Å
O ×2 at 0.4681 0.4362 0.1591; neighbours 2 Cu at 1.85–2.33 Å, 4 Ba at 2.69–2.74 Å
O ×2 at 0.6648 0.8339 0.1597; neighbours 2 Cu at 1.86–2.29 Å, 4 Ba at 2.69–2.76 Å
O ×2 at 0.7949 0.0872 0.9999; neighbours 2 Cu at 1.88 Å, 4 Ba at 2.86 Å
O ×2 at 0.6053 0.6906 0.0002; neighbours 2 Cu at 1.89–1.94 Å, 4 Ba at 2.83–2.93 Å
Volume 859.7 Å³ per formula unit, formation energy -136.32 eV per formula unit

Ba3Cu3Y5O15
Space group P2_1/c (No. 14), 104 atoms in the conventional cell
Cell: a = 7.280 Å, b = 11.847 Å, c = 18.220 Å, β = 113.47 °
Ba ×4 at 0.7007 0.3957 0.2589; neighbours 11 O at 2.55–3.41 Å
Ba ×4 at 0.3950 0.3972 0.9173; neighbours 11 O at 2.53–3.45 Å
Ba ×4 at 0.0121 0.3916 0.5741; neighbours 11 O at 2.46–3.47 Å
Y ×4 at 0.4765 0.2111 0.0842; neighbours 7 O at 2.24–2.35 Å
Y ×4 at 0.1467 0.2182 0.7498; neighbours 7 O at 2.23–2.34 Å
Y ×4 at 0.5466 0.4116 0.4168; neighbours 7 O at 2.13–2.49 Å
Y ×4 at 0.1949 0.4338 0.0778; neighbours 7 O at 2.17–2.61 Å
Y ×4 at 0.8696 0.4279 0.7561; neighbours 7 O at 2.21–2.48 Å
Cu ×4 at 0.4822 0.1567 0.2510; neighbours 5 O at 1.83–2.43 Å
Cu ×4 at 0.1379 0.1666 0.9163; neighbours 5 O at 1.86–2.41 Å
Cu ×4 at 0.8106 0.1607 0.5840; neighbours 5 O at 1.82–2.37 Å
O ×4 at 0.6507 0.0569 0.3232; neighbours 1 Cu at 1.83 Å, 2 Y at 2.24–2.37 Å, 2 Ba at 3.04–3.06 Å
O ×4 at 0.3339 0.0705 0.9928; neighbours 1 Cu at 1.92 Å, 3 Y at 2.29–2.46 Å, 2 Ba at 3.14–3.26 Å
O ×4 at 0.0109 0.0766 0.6607; neighbours 1 Cu at 1.86 Å, 3 Y at 2.26–2.39 Å, 2 Ba at 3.41–3.45 Å
O ×4 at 0.1671 0.9402 0.4876; neighbours 1 Cu at 1.82 Å, 2 Y at 2.17–2.42 Å, 2 Ba at 3.00–3.13 Å
O ×4 at 0.8215 0.9251 0.1627; neighbours 1 Cu at 1.92 Å, 3 Y at 2.28–2.49 Å, 2 Ba at 3.21–3.32 Å
O ×4 at 0.4748 0.9313 0.8260; neighbours 1 Cu at 1.87 Å, 3 Y at 2.28–2.41 Å, 2 Ba at 3.16–3.47 Å
O ×4 at 0.4734 0.2652 0.3255; neighbours 1 Cu at 1.89 Å, 2 Y at 2.23–2.31 Å, 2 Ba at 2.75–2.86 Å
O ×4 at 0.1717 0.2682 0.9986; neighbours 1 Cu at 1.86 Å, 2 Y at 2.25–2.40 Å, 2 Ba at 2.85–3.01 Å
O ×4 at 0.8191 0.2659 0.6638; neighbours 1 Cu at 1.90 Å, 3 Y at 2.34–2.48 Å, 2 Ba at 2.93–2.95 Å
O ×4 at 0.3476 0.7325 0.4916; neighbours 1 Cu at 1.89 Å, 2 Y at 2.24–2.29 Å, 2 Ba at 2.76–2.82 Å
O ×4 at 0.9879 0.7273 0.1635; neighbours 1 Cu at 1.86 Å, 2 Y at 2.26–2.32 Å, 2 Ba at 2.93–2.97 Å
O ×4 at 0.6723 0.7409 0.8291; neighbours 1 Cu at 1.89 Å, 3 Y at 2.31–2.61 Å, 2 Ba at 2.89–3.02 Å
O ×4 at 0.8383 0.4198 0.4158; neighbours 1 Y at 2.13 Å, 1 Cu at 2.41 Å, 3 Ba at 2.46–2.67 Å
O ×4 at 0.5043 0.3997 0.0875; neighbours 2 Y at 2.22–2.24 Å, 1 Cu at 2.37 Å, 3 Ba at 2.53–2.88 Å
O ×4 at 0.1633 0.4080 0.7481; neighbours 2 Y at 2.21–2.25 Å, 1 Cu at 2.43 Å, 3 Ba at 2.55–2.92 Å
Volume 360.3 Å³ per formula unit, formation energy -71.31 eV per formula unit

BaCu2YO5
Space group P4/mmm (No. 123), 9 atoms in the conventional cell
Cell: a = 3.840 Å, c = 7.468 Å
Ba ×1 at 0.5000 0.5000 0.5000; neighbours 12 O at 2.71–3.02 Å
Y ×1 at 0.5000 0.5000 0.0000; neighbours 8 O at 2.38 Å
Cu ×2 at 0.0000 0.0000 0.2300; neighbours 5 O at 1.95–2.02 Å
O ×4 at 0.5000 0.0000 0.1882; neighbours 2 Cu at 1.95 Å, 2 Y at 2.38 Å, 2 Ba at 3.02 Å
O ×1 at 0.0000 0.0000 0.5000; neighbours 2 Cu at 2.02 Å, 4 Ba at 2.71 Å
Volume 110.1 Å³ per formula unit, formation energy -19.21 eV per formula unit

Ba4Cu6Y2O13
Space group Pmmm (No. 47), 25 atoms in the conventional cell
Cell: a = 3.857 Å, b = 7.632 Å, c = 11.668 Å
Ba ×4 at 0.5000 0.2445 0.6889; neighbours 9 O at 2.71–2.95 Å
Y ×2 at 0.5000 0.7485 0.0000; neighbours 8 O at 2.37–2.39 Å
Cu ×2 at 0.0000 0.5000 0.8562; neighbours 5 O at 1.93–2.36 Å
Cu ×2 at 0.0000 0.0000 0.8590; neighbours 5 O at 1.92–2.33 Å
Cu ×1 at 0.0000 0.5000 0.5000; neighbours 2 O at 1.79 Å
Cu ×1 at 0.0000 0.0000 0.5000; neighbours 4 O at 1.86–1.93 Å
O ×2 at 0.0000 0.5000 0.6538; neighbours 2 Cu at 1.79–2.36 Å, 4 Ba at 2.77 Å
O ×2 at 0.0000 0.0000 0.6592; neighbours 2 Cu at 1.86–2.33 Å, 4 Ba at 2.71 Å
O ×2 at 0.5000 0.5000 0.8781; neighbours 2 Cu at 1.95 Å, 2 Y at 2.37 Å, 2 Ba at 2.95 Å
O ×2 at 0.5000 0.0000 0.8782; neighbours 2 Cu at 1.94 Å, 2 Y at 2.39 Å, 2 Ba at 2.89 Å
O ×4 at 0.0000 0.2498 0.1214; neighbours 2 Cu at 1.92 Å, 2 Y at 2.39 Å, 2 Ba at 2.94 Å
O ×1 at 0.5000 0.0000 0.5000; neighbours 2 Cu at 1.93 Å, 4 Ba at 2.89 Å
Volume 343.5 Å³ per formula unit, formation energy -54.14 eV per formula unit

Ba2Cu3YO7
Space group Pmmm (No. 47), 13 atoms in the conventional cell
Cell: a = 3.803 Å, b = 3.860 Å, c = 11.617 Å
Ba ×2 at 0.0000 0.0000 0.8162; neighbours 10 O at 2.72–2.97 Å
Y ×1 at 0.0000 0.0000 0.5000; neighbours 8 O at 2.37–2.39 Å
Cu ×2 at 0.5000 0.5000 0.6445; neighbours 5 O at 1.92–2.29 Å
Cu ×1 at 0.5000 0.5000 0.0000; neighbours 4 O at 1.84–1.93 Å
O ×1 at 0.5000 0.0000 0.0000; neighbours 2 Cu at 1.93 Å, 4 Ba at 2.86 Å
O ×2 at 0.0000 0.5000 0.6216; neighbours 2 Cu at 1.92 Å, 2 Y at 2.39 Å, 2 Ba at 2.97 Å
O ×2 at 0.5000 0.0000 0.6221; neighbours 2 Cu at 1.95 Å, 2 Y at 2.37 Å, 2 Ba at 2.95 Å
O ×2 at 0.5000 0.5000 0.8412; neighbours 2 Cu at 1.84–2.29 Å, 4 Ba at 2.72 Å
Volume 170.5 Å³ per formula unit, formation energy -27.42 eV per formula unit

Ba2CuYO5
Space group P4/mmm (No. 123), 18 atoms in the conventional cell
Cell: a = 5.895 Å, c = 7.971 Å
Ba ×4 at 0.5000 0.0000 0.2552; neighbours 10 O at 2.85–2.95 Å
Y ×1 at 0.0000 0.0000 0.5000; neighbours 4 O at 2.11 Å
Y ×1 at 0.5000 0.5000 0.0000; neighbours 6 O at 2.08–2.32 Å
Cu ×1 at 0.5000 0.5000 0.5000; neighbours 6 O at 1.90–2.06 Å
Cu ×1 at 0.0000 0.0000 0.0000; neighbours 4 O at 1.85 Å
O ×4 at 0.7783 0.7783 0.0000; neighbours 1 Cu at 1.85 Å, 1 Y at 2.32 Å, 4 Ba at 2.92 Å
O ×2 at 0.5000 0.5000 0.2615; neighbours 1 Cu at 1.90 Å, 1 Y at 2.08 Å, 4 Ba at 2.95 Å
O ×4 at 0.7471 0.7471 0.5000; neighbours 1 Cu at 2.06 Å, 1 Y at 2.11 Å, 4 Ba at 2.85 Å
Volume 138.5 Å³ per formula unit, formation energy -22.03 eV per formula unit

Ba2Cu4YO6
Space group Cmmm (No. 65), 26 atoms in the conventional cell
Cell: a = 3.756 Å, b = 27.044 Å, c = 3.870 Å
Ba ×4 at 0.5000 0.8571 0.5000; neighbours 8 O at 2.70–3.10 Å
Y ×2 at 0.5000 0.0000 0.5000; neighbours 4 O at 2.34 Å
Cu ×4 at 0.0000 0.7878 0.0000; neighbours 4 O at 1.88–1.94 Å
Cu ×4 at 0.0000 0.9377 0.0000; neighbours 3 O at 1.96–2.11 Å
O ×4 at 0.0000 0.8596 0.0000; neighbours 2 Cu at 1.94–2.11 Å, 4 Ba at 2.70 Å
O ×4 at 0.0000 0.9483 0.5000; neighbours 2 Cu at 1.96 Å, 2 Y at 2.34 Å, 2 Ba at 3.10 Å
O ×4 at 0.5000 0.7836 0.0000; neighbours 3 Cu at 1.88–1.93 Å, 2 Ba at 2.78 Å
Volume 196.5 Å³ per formula unit, formation energy -22.88 eV per formula unit


## Polymorphs of Ba2MgCu3YO7 (±9 kJ/mol)

A) Cm, 196.0 Å³ per formula unit, relative energy 76.7 kJ/mol
   Ba: 7 to 8 O at 2.65–3.22 Å
   Y: 6 O at 2.16–2.50 Å
   Mg: 5 O at 1.92–2.54 Å
   Cu: 2 to 5 O at 1.85–2.21 Å
   O: 0 to 2 Cu at 1.85–2.21 Å, 0 to 4 Ba at 2.65–3.22 Å, 0 to 2 Y at 2.16–2.50 Å, 0 to 2 Mg at 1.92–2.54 Å
B) P1, 191.1 Å³ per formula unit, relative energy 31.2 kJ/mol
   Ba: 9 O at 2.45–3.57 Å
   Y: 8 O at 2.34–2.51 Å
   Mg: 4 O at 1.96–2.23 Å
   Cu: 2 to 5 O at 1.79–2.31 Å
   O: 1 to 2 Cu at 1.79–2.31 Å, 0 to 2 Mg at 1.96–2.23 Å, 2 to 4 Ba at 2.45–3.57 Å, 0 to 2 Y at 2.34–2.51 Å
C) Cm, 205.7 Å³ per formula unit, relative energy 0.0 kJ/mol
   Ba: 8 to 9 O at 2.70–2.94 Å
   Y: 8 O at 2.37–2.41 Å
   Mg: 3 O at 1.89–2.00 Å
   Cu: 2 to 4 O at 1.80–1.94 Å
   O: 0 to 2 Cu at 1.80–1.94 Å, 0 to 2 Mg at 1.89–2.00 Å, 1 to 4 Ba at 2.70–2.94 Å, 0 to 2 Y at 2.37–2.41 Å